# Reactions of solids, 0 K (computed, from a machine-learned potential)

3 MgS + 2 NdF3 = 3 MgF2 + Nd2S3   -141 ± 30 kJ/mol
Rb2O + MgF2 = 2 RbF + MgO   -268 ± 10 kJ/mol

* * *

3 K2O + 2 NdI3 = 6 KI + Nd2O3   -368 ± 7 kcal/mol
2 ScBr3 + Gd2O3 = Sc2O3 + 2 GdBr3   -68 ± 5 kcal/mol
Sc2S3 + 2 NdN = 2 ScN + Nd2S3   -75 ± 7 kcal/mol
3 BeS + Cd3N2 = Be3N2 + 3 CdS   -124 ± 9 kcal/mol
3 Rb2Se + Nd2S3 = 3 Rb2S + Nd2Se3   33 ± 10 kcal/mol
3 Na2Se + Be3N2 = 2 Na3N + 3 BeSe   299 ± 11 kcal/mol